Crystal structures (calculated, ±0.7 kcal/mol per atom)

### Ag4VO4
Space group I-4 (No. 82), 18 atoms in the conventional cell
Cell: a = 7.829 Å, c = 4.277 Å
V ×2 at 0.0000 0.5000 0.7500; neighbours 4 O at 1.73 Å
Ag ×8 at 0.3378 0.5743 0.2484; neighbours 3 O at 2.26–2.38 Å
O ×8 at 0.6057 0.1521 0.4687; neighbours 1 V at 1.73 Å, 3 Ag at 2.26–2.38 Å
Volume 131.1 Å³ per formula unit, formation energy -206 kcal/mol

### VF4
Space group C2/m (No. 12), 10 atoms in the conventional cell
Cell: a = 10.011 Å, b = 3.009 Å, c = 4.709 Å, β = 117.53 °
V ×2 at 0.0000 0.5000 0.5000; neighbours 6 F at 1.72–1.93 Å
F ×4 at 0.8852 0.5000 0.0928; neighbours 1 V at 1.72 Å
F ×4 at 0.8897 0.0000 0.5446; neighbours 2 V at 1.93 Å
Volume 62.9 Å³ per formula unit, formation energy -325 kcal/mol

### Sr2GaNbO6
Space group I4/m (No. 87), 20 atoms in the conventional cell
Cell: a = 5.532 Å, c = 7.896 Å
Sr ×4 at 0.0000 0.5000 0.2500; neighbours 12 O at 2.63–2.94 Å
Nb ×2 at 0.0000 0.0000 0.5000; neighbours 6 O at 1.97 Å
Ga ×2 at 0.5000 0.5000 0.5000; neighbours 6 O at 1.97 Å
O ×8 at 0.2216 0.2783 0.0000; neighbours 1 Ga at 1.97 Å, 1 Nb at 1.97 Å, 4 Sr at 2.63–2.94 Å
O ×4 at 0.0000 0.0000 0.2503; neighbours 1 Nb at 1.97 Å, 1 Ga at 1.98 Å, 4 Sr at 2.77 Å
Volume 120.8 Å³ per formula unit, formation energy -704 kcal/mol

Ag2WO4 polymorphs (±1.1 kcal/mol)

1) Pnnm, 95.5 Å³ per formula unit, energy above the lowest 0.0 kcal/mol; a = 5.876 Å, b = 10.844 Å, c = 11.995 Å
   Ag: 2 to 6 O at 2.10–2.70 Å
   W: 6 O at 1.78–2.18 Å
   O: 1 to 3 W at 1.78–2.18 Å, 1 to 3 Ag at 2.10–2.70 Å
2) P2_1/c, 95.5 Å³ per formula unit, energy above the lowest 0.0 kcal/mol; a = 5.875 Å, b = 10.848 Å, c = 13.351 Å, β = 116.1 °
   Ag: 2 to 6 O at 2.10–2.70 Å
   W: 6 O at 1.78–2.18 Å
   O: 1 to 3 W at 1.78–2.18 Å, 1 to 3 Ag at 2.10–2.70 Å

AgWC9N3S4 polymorphs (±3 kcal/mol)

a) P2_1, 364.4 Å³ per formula unit, energy above the lowest 90.6 kcal/mol
   Ag: 2 C at 2.12–2.17 Å, 2 S at 2.56–2.79 Å
   W: 1 C at 2.12 Å, 4 S at 2.12–2.45 Å
   C: 0 to 1 N at 1.17–1.38 Å, 0 to 1 Ag at 2.12–2.17 Å, 0 to 1 C at 1.21–1.46 Å, 0 to 1 S at 1.65–1.72 Å, 0 to 1 W at 2.12 Å
   S: 1 W at 2.12–2.45 Å, 0 to 1 Ag at 2.56–2.79 Å, 0 to 1 C at 1.65–1.72 Å
   N: 2 to 3 C at 1.17–1.38 Å

b) P2_1, 332.4 Å³ per formula unit, energy above the lowest 0.0 kcal/mol
   Ag: 2 C at 2.07–2.09 Å, 1 N at 2.46 Å
   W: 4 S at 2.11–2.47 Å, 2 C at 2.11 Å
   C: 0 to 1 N at 1.16–1.23 Å, 0 to 1 Ag at 2.07–2.09 Å, 0 to 3 C at 1.29–1.42 Å, 0 to 1 S at 1.66–1.71 Å, 0 to 1 W at 2.11 Å
   S: 0 to 1 C at 1.66–1.71 Å, 1 W at 2.11–2.47 Å
   N: 1 to 2 C at 1.16–1.23 Å, 0 to 1 Ag at 2.46 Å

AgMgZn2WO6 polymorphs (±7 meV/atom)

a) P1, 126.8 Å³ per formula unit, relative energy 61 meV/atom; a = 5.303 Å, b = 5.413 Å, c = 5.735 Å, α = 93.1 °, β = 112.9 °, γ = 118.7 °
   Mg: 6 O at 2.07–2.17 Å
   Zn: 3 to 4 O at 1.90–2.16 Å
   Ag: 6 O at 2.22–2.75 Å
   W: 6 O at 1.91–2.12 Å
   O: 1 to 2 Zn at 1.90–2.16 Å, 1 W at 1.91–2.12 Å, 1 Mg at 2.07–2.17 Å, 1 Ag at 2.22–2.75 Å
b) P-1, 140.7 Å³ per formula unit, relative energy 124 meV/atom; a = 5.428 Å, b = 5.607 Å, c = 5.726 Å, α = 115.9 °, β = 106.5 °, γ = 100.4 °
   Mg: 4 O at 1.94–2.00 Å
   Zn: 5 O at 1.99–2.19 Å
   Ag: 2 O at 2.05 Å
   W: 6 O at 1.89–2.04 Å
   O: 1 to 2 Zn at 1.99–2.19 Å, 1 W at 1.89–2.04 Å, 0 to 1 Ag at 2.05 Å, 0 to 1 Mg at 1.94–2.00 Å
c) P1, 126.0 Å³ per formula unit, relative energy 0 meV/atom; a = 5.265 Å, b = 5.370 Å, c = 5.726 Å, α = 65.6 °, β = 88.8 °, γ = 61.2 °
   Mg: 6 O at 2.00–2.58 Å
   Zn: 4 O at 1.94–2.11 Å
   Ag: 3 O at 2.24–2.28 Å
   W: 6 O at 1.83–2.19 Å
   O: 1 W at 1.83–2.19 Å, 1 Mg at 2.00–2.58 Å, 0 to 1 Ag at 2.24–2.28 Å, 0 to 2 Zn at 1.94–2.11 Å

AgZn2WO6 polymorphs

A) P2_1/c, 111.6 Å³ per formula unit, energy above the lowest 15 meV/atom; a = 5.162 Å, b = 5.178 Å, c = 9.661 Å, β = 120.2 °
   Zn: 4 O at 1.96–2.04 Å
   Ag: 6 O at 2.03–2.63 Å
   W: 6 O at 1.89–1.95 Å
   O: 1 W at 1.89–1.95 Å, 1 to 2 Zn at 1.96–2.04 Å, 1 Ag at 2.03–2.63 Å

B) P1, 119.4 Å³ per formula unit, energy above the lowest 3 meV/atom; a = 5.050 Å, b = 5.463 Å, c = 5.524 Å, α = 63.9 °, β = 63.8 °, γ = 89.6 °
   Zn: 4 O at 1.91–2.11 Å
   Ag: 4 O at 2.09–2.13 Å
   W: 6 O at 1.83–2.09 Å
   O: 1 to 2 Zn at 1.91–2.11 Å, 1 W at 1.83–2.09 Å, 0 to 1 Ag at 2.09–2.13 Å

C) C2/m, 119.5 Å³ per formula unit, energy above the lowest 0 meV/atom; a = 10.140 Å, b = 5.399 Å, c = 4.963 Å, β = 118.4 °
   Zn: 5 O at 1.90–2.16 Å
   Ag: 4 O at 2.12 Å
   W: 6 O at 1.84–1.95 Å
   O: 1 W at 1.84–1.95 Å, 1 to 2 Zn at 1.90–2.16 Å, 0 to 1 Ag at 2.12 Å

AgYW2O8 polymorphs (±8 kJ/mol)

1) P1, 151.5 Å³ per formula unit, energy above the lowest 64.7 kJ/mol; a = 5.192 Å, b = 5.630 Å, c = 6.266 Å, α = 63.5 °, β = 69.1 °, γ = 87.9 °
   Y: 8 O at 2.25–2.59 Å
   Ag: 6 O at 2.23–2.76 Å
   W: 6 O at 1.76–2.24 Å
   O: 1 to 2 W at 1.76–2.24 Å, 1 Y at 2.25–2.59 Å, 0 to 1 Ag at 2.23–2.76 Å
2) C2/m, 150.7 Å³ per formula unit, energy above the lowest 0.0 kJ/mol; a = 9.850 Å, b = 10.657 Å, c = 7.190 Å, β = 127.0 °
   Y: 8 O at 2.28–2.47 Å
   Ag: 6 O at 2.33–2.74 Å
   W: 6 O at 1.77–2.20 Å
   O: 1 to 3 W at 1.77–2.20 Å, 0 to 2 Y at 2.28–2.47 Å, 0 to 1 Ag at 2.33–2.74 Å
3) P2/c, 150.3 Å³ per formula unit, energy above the lowest 35.8 kJ/mol; a = 5.191 Å, b = 5.708 Å, c = 10.987 Å, β = 112.6 °
   Y: 8 O at 2.23–2.60 Å
   Ag: 6 O at 2.33–2.59 Å
   W: 6 O at 1.76–2.21 Å
   O: 1 to 2 W at 1.76–2.21 Å, 0 to 1 Ag at 2.33–2.59 Å, 1 Y at 2.23–2.60 Å